## SrAs2O6 polymorphs (computed, machine-learned potential, ±7 meV/atom)

A) P6_3/mcm, 109.7 Å³ per formula unit, energy above the lowest 0 meV/atom; a = 4.836 Å, c = 10.835 Å
   Sr (0.000, 0.000, 0.250): 6 O at 2.50 Å
   As (0.667, 0.333, 0.000): 6 O at 1.82 Å, 3 As at 2.79 Å
   O (0.617, 0.617, 0.095): 2 As at 1.82 Å, 1 Sr at 2.50 Å
B) P-31m, 109.8 Å³ per formula unit, energy above the lowest 1 meV/atom; a = 4.840 Å, c = 5.412 Å
   Sr (0.000, 0.000, 0.000): 6 O at 2.50 Å
   As (0.333, 0.667, 0.500): 6 O at 1.82 Å, 3 As at 2.79 Å
   O (0.000, 0.617, 0.690): 2 As at 1.82 Å, 1 Sr at 2.50 Å

---

## SrB2S4 polymorphs (±1.1 kcal/mol)

1) R-3, 152.0 Å³ per formula unit, energy above the lowest 6.8 kcal/mol; a = 8.623 Å, c = 21.250 Å
   Sr (0.667, 0.333, 0.138): 9 S at 3.13–3.54 Å
   Sr (0.667, 0.333, 0.333): 6 S at 2.99 Å
   B (0.517, 0.634, 0.249): 3 S at 1.79–1.81 Å
   S (0.954, 0.719, 0.093): 1 B at 1.79 Å, 3 Sr at 2.99–3.14 Å
   S (0.369, 0.899, 0.080): 2 B at 1.81 Å, 1 Sr at 3.54 Å
2) P2_1/c, 129.5 Å³ per formula unit, energy above the lowest 0.0 kcal/mol; a = 6.445 Å, b = 14.091 Å, c = 6.077 Å, β = 110.2 °
   Sr (0.687, 0.397, 0.301): 9 S at 2.95–3.50 Å
   B (0.034, 0.416, 0.929): 4 S at 1.88–1.97 Å
   B (0.771, 0.727, 0.323): 4 S at 1.91–1.94 Å
   S (0.765, 0.493, 0.854): 2 B at 1.96 Å, 3 Sr at 3.15–3.50 Å
   S (0.584, 0.739, 0.508): 2 B at 1.92 Å, 2 Sr at 3.04–3.07 Å
   S (0.130, 0.098, 0.167): 2 B at 1.91 Å, 2 Sr at 2.95–3.06 Å
   S (0.968, 0.197, 0.556): 2 B at 1.88–1.91 Å, 2 Sr at 3.02–3.42 Å

---

## SrB4O7 polymorphs (±7 meV/atom)

a) P3, 118.7 Å³ per formula unit, energy above the lowest 41 meV/atom; a = 17.060 Å, c = 4.239 Å
   Sr: 9 to 12 O at 2.47–3.37 Å
   B: 3 to 4 O at 1.33–1.52 Å
   O: 2 B at 1.33–1.52 Å, 1 to 2 Sr at 2.47–3.37 Å
b) Pmn2_1, 99.0 Å³ per formula unit, energy above the lowest 0 meV/atom; a = 10.667 Å, b = 4.405 Å, c = 4.213 Å
   Sr: 15 O at 2.53–3.22 Å
   B: 4 O at 1.41–1.54 Å
   O: 2 to 3 B at 1.41–1.54 Å, 2 to 3 Sr at 2.53–3.22 Å